## Crystal structure (computed, machine-learned potential, ±0.7 kcal/mol per atom)

Li3V4O3F9
Space group P1 (No. 1), 19 atoms in the conventional cell
Cell: a = 5.718 Å, b = 5.778 Å, c = 5.998 Å, α = 100.31 °, β = 98.06 °, γ = 98.78 °
Li ×1 at 0.0033 0.9818 0.9852; neighbours 6 F at 1.88–2.17 Å
Li ×1 at 0.3428 0.1439 0.6331; neighbours 4 F at 1.89–2.10 Å, 1 O at 2.03 Å
Li ×1 at 0.4088 0.7160 0.8877; neighbours 4 F at 1.90–2.04 Å, 1 O at 2.11 Å
V ×1 at 0.6006 0.3192 0.1589; neighbours 3 O at 1.92–2.12 Å, 4 F at 1.94–2.28 Å
V ×1 at 0.6873 0.8615 0.3831; neighbours 3 O at 1.97–2.00 Å, 4 F at 2.03–2.21 Å
V ×1 at 0.8549 0.3881 0.6653; neighbours 2 O at 1.92–2.01 Å, 5 F at 1.95–2.54 Å
V ×1 at 0.1521 0.6001 0.3311; neighbours 2 O at 1.88–2.03 Å, 4 F at 1.94–2.05 Å
O ×1 at 0.8272 0.5750 0.4323; neighbours 4 V at 1.92–2.12 Å
O ×1 at 0.4316 0.5933 0.2003; neighbours 3 V at 1.88–2.00 Å, 1 Li at 2.11 Å
O ×1 at 0.5915 0.1777 0.4244; neighbours 3 V at 1.92–2.01 Å, 1 Li at 2.03 Å
F ×1 at 0.9361 0.3435 0.0805; neighbours 3 V at 2.03–2.54 Å, 1 Li at 2.17 Å
F ×1 at 0.6768 0.9418 0.0663; neighbours 2 Li at 1.90–1.98 Å, 2 V at 2.03–2.28 Å
F ×1 at 0.8904 0.0510 0.6864; neighbours 1 Li at 1.95 Å, 2 V at 2.01–2.04 Å
F ×1 at 0.4113 0.8145 0.5875; neighbours 2 Li at 1.98 Å, 2 V at 2.05–2.14 Å
F ×1 at 0.0529 0.9005 0.2953; neighbours 2 V at 1.94–2.21 Å, 1 Li at 1.99 Å
F ×1 at 0.5906 0.4401 0.8323; neighbours 2 V at 1.96–2.19 Å, 2 Li at 2.04–2.10 Å
F ×1 at 0.1617 0.3623 0.5259; neighbours 1 Li at 1.89 Å, 2 V at 1.96–2.06 Å
F ×1 at 0.3152 0.1225 0.9605; neighbours 2 Li at 1.88–2.02 Å, 1 V at 1.94 Å
F ×1 at 0.0650 0.6672 0.8639; neighbours 2 Li at 1.92 Å, 1 V at 1.95 Å
Volume 189.8 Å³ per formula unit, formation energy -1295 kcal/mol

## Bond lengths by coordination number

bond: V–F, V–F, V–F
neighbours: 5, 6, 7
average length, median (Å): 1.72, 1.93, 1.99
average length, middle 80% (Å): 1.71–1.82, 1.81–2.07, 1.92–2.01
crystals: 10, 333, 12
example: VF5, LiVF4, Li3V4F19

## Polymorphs of NaV3F10 (±7 meV/atom)

A) C2/c, 187.2 Å³ per formula unit, energy above the lowest 0 meV/atom
   Na: 8 F at 2.09–2.66 Å
   V: 6 F at 1.81–1.99 Å
   F: 1 to 2 V at 1.81–1.99 Å, 0 to 1 Na at 2.09–2.66 Å
B) Cc, 187.2 Å³ per formula unit, energy above the lowest 0 meV/atom
   Na: 8 F at 2.09–2.68 Å
   V: 6 F at 1.81–1.99 Å
   F: 1 to 2 V at 1.81–1.99 Å, 0 to 1 Na at 2.09–2.68 Å